## Polymorphs of LiNdTi2O6 (calculated, machine-learned potential, ±6 kJ/mol)

1) P4/nbm, 110.5 Å³ per formula unit, relative energy 60.2 kJ/mol; a = 5.321 Å, c = 7.806 Å; origin choice 2
   Li (0.750, 0.250, 0.000): no near neighbours
   Nd (0.750, 0.250, 0.500): 12 O at 2.38–2.97 Å
   Ti (0.750, 0.750, 0.237): 6 O at 1.85–2.06 Å
   O (0.750, 0.750, 0.000): 2 Ti at 1.85 Å
   O (0.750, 0.750, 0.500): 2 Ti at 2.06 Å, 4 Nd at 2.66 Å
   O (0.945, 0.445, 0.740): 2 Ti at 1.93 Å, 2 Nd at 2.38–2.97 Å
2) Pmc2_1, 110.3 Å³ per formula unit, relative energy 0.0 kJ/mol; a = 7.592 Å, b = 5.294 Å, c = 5.487 Å
   Li (0.500, 0.787, 0.641): 4 O at 2.04–2.08 Å
   Nd (0.000, 0.237, 0.214): 10 O at 2.34–3.15 Å
   Ti (0.266, 0.260, 0.736): 6 O at 1.82–2.15 Å
   O (0.286, 0.557, 0.570): 2 Ti at 1.82–2.07 Å, 1 Li at 2.07 Å, 1 Nd at 2.55 Å
   O (0.201, 0.039, 0.486): 2 Ti at 1.87–2.15 Å, 2 Nd at 2.38–2.45 Å
   O (0.000, 0.327, 0.781): 2 Ti at 2.07 Å, 4 Nd at 2.34–3.15 Å
   O (0.500, 0.151, 0.766): 2 Ti at 1.87 Å, 2 Li at 2.04–2.08 Å